# Crystal structures (calculated, ±5 kJ/mol per atom)

Na2MgTi3P4S2O24
Space group P1 (No. 1), 108 atoms in the conventional cell
Cell: a = 8.487 Å, b = 8.487 Å, c = 21.690 Å, α = 89.82 °, β = 89.97 °, γ = 60.04 °
Na: neighbours 6 O at 2.31–2.58 Å
Mg: neighbours 6 O at 1.96–2.14 Å
Ti: neighbours 6 O at 1.81–2.13 Å
P: neighbours 4 O at 1.47–1.57 Å
S: neighbours 4 O at 1.43–1.51 Å
O: neighbours 0 to 1 S at 1.43–1.51 Å, 0 to 1 Ti at 1.81–2.13 Å, 0 to 1 P at 1.47–1.57 Å, 0 to 1 Mg at 1.96–2.14 Å, 0 to 1 Na at 2.31–2.58 Å
Volume 451.2 Å³ per formula unit, formation energy -8982 kJ/mol

H6AsN2F5
Space group Pnn2 (No. 34), 56 atoms in the conventional cell
Cell: a = 7.713 Å, b = 15.913 Å, c = 4.338 Å
As ×4 at 0.7675 0.7604 0.9266; neighbours 3 F at 1.73 Å
H ×4 at 0.1295 0.5651 0.2058; neighbours 1 N at 1.04 Å
H ×4 at 0.9329 0.5642 0.3974; neighbours 1 N at 1.05 Å
H ×4 at 0.9368 0.5639 0.9951; neighbours 1 N at 1.05 Å
H ×4 at 0.1347 0.9372 0.2266; neighbours 1 N at 1.06 Å
H ×4 at 0.9362 0.9337 0.0401; neighbours 1 N at 1.05 Å
H ×4 at 0.9403 0.9323 0.4342; neighbours 1 N at 1.05 Å
N ×4 at 0.0007 0.5451 0.1982; neighbours 3 H at 1.04 Å, 1 N at 1.44 Å
N ×4 at 0.0024 0.9549 0.2360; neighbours 3 H at 1.05 Å, 1 N at 1.44 Å
F ×4 at 0.8327 0.9078 0.7370
F ×4 at 0.8289 0.5642 0.6972
F ×4 at 0.7137 0.6740 0.1529; neighbours 1 As at 1.74 Å
F ×4 at 0.6242 0.8228 0.1320; neighbours 1 As at 1.73 Å
F ×4 at 0.9422 0.7843 0.1655; neighbours 1 As at 1.74 Å
Volume 133.1 Å³ per formula unit, formation energy -1672 kJ/mol